# Crystal structures (computed, from a machine-learned potential, ±0.7 kcal/mol per atom)

### SrMg6FeO8
Space group P4/mmm (No. 123), 16 atoms in the conventional cell
Cell: a = 4.445 Å, c = 8.583 Å
Sr ×1 at 0.5000 0.5000 0.5000; neighbours 6 O at 2.22–2.33 Å
Mg ×1 at 0.0000 0.0000 0.0000; neighbours 6 O at 2.13–2.22 Å
Mg ×1 at 0.0000 0.0000 0.5000; neighbours 6 O at 2.16–2.22 Å
Mg ×4 at 0.5000 0.0000 0.2387; neighbours 6 O at 2.05–2.24 Å
Fe ×1 at 0.5000 0.5000 0.0000; neighbours 6 O at 1.96–2.22 Å
O ×2 at 0.5000 0.5000 0.2284; neighbours 1 Fe at 1.96 Å, 4 Mg at 2.22 Å, 1 Sr at 2.33 Å
O ×2 at 0.0000 0.0000 0.2487; neighbours 6 Mg at 2.13–2.22 Å
O ×2 at 0.5000 0.0000 0.0000; neighbours 4 Mg at 2.05–2.22 Å, 2 Fe at 2.22 Å
O ×2 at 0.5000 0.0000 0.5000; neighbours 2 Sr at 2.22 Å, 4 Mg at 2.22–2.24 Å
Volume 169.6 Å³ per formula unit, formation energy −996 kcal/mol

### HgO2
Space group Pbca (No. 61), 12 atoms in the conventional cell
Cell: a = 4.778 Å, b = 6.043 Å, c = 5.979 Å
Hg ×4 at 0.0000 0.0000 0.5000; neighbours 6 O at 2.07–2.64 Å
O ×8 at 0.9131 0.9260 0.0713; neighbours 1 O at 1.49 Å, 3 Hg at 2.07–2.64 Å
Volume 43.2 Å³ per formula unit, formation energy −3 kcal/mol


# Crystal structure (±0.05 eV/atom)

BaCuSn2
Space group Cmcm (No. 63), 16 atoms in the conventional cell
Cell: a = 4.728 Å, b = 19.469 Å, c = 4.597 Å
Ba ×4 at 0.0000 0.1085 0.7500; neighbours 10 Sn at 3.54–3.77 Å, 5 Cu at 3.56–4.17 Å, 6 Ba at 4.60–4.81 Å
Cu ×4 at 0.5000 0.1773 0.2500; neighbours 5 Sn at 2.63–2.76 Å, 5 Ba at 3.56–4.17 Å
Sn ×4 at 0.0000 0.4576 0.7500; neighbours 1 Cu at 2.63 Å, 2 Sn at 2.83 Å, 6 Ba at 3.54–3.77 Å
Sn ×4 at 0.0000 0.2500 0.2500; neighbours 4 Cu at 2.70–2.76 Å, 4 Sn at 3.30 Å, 4 Ba at 3.59–3.63 Å
Volume 105.8 Å³ per formula unit, formation energy -0.553 eV/atom